Relaxed crystal structures (computed, machine-learned potential, ±1.2 kcal/mol per atom)

### Ta2Cr4Si5
Space group Ibam (No. 72), 44 atoms in the conventional cell
Cell: a = 7.396 Å, b = 16.356 Å, c = 5.094 Å
Ta ×8 at 0.0000 0.1881 0.2500; neighbours 4 Ta at 2.55–4.22 Å, 6 Si at 2.56–2.62 Å, 6 Cr at 3.03–3.16 Å
Cr ×8 at 0.7513 0.0634 0.5000; neighbours 7 Si at 2.31–2.79 Å, 2 Ta at 3.03 Å, 5 Cr at 3.05–3.28 Å
Cr ×8 at 0.8795 0.3533 0.5000; neighbours 7 Si at 2.52–2.86 Å, 5 Cr at 3.05–3.11 Å, 4 Ta at 3.12–3.16 Å
Si ×4 at 0.0000 0.5000 0.2500; neighbours 8 Cr at 2.48–2.86 Å, 2 Si at 2.55 Å
Si ×8 at 0.6934 0.2062 0.5000; neighbours 5 Cr at 2.38–2.78 Å, 4 Ta at 2.58–2.62 Å
Si ×8 at 0.5950 0.4406 0.5000; neighbours 5 Cr at 2.31–2.79 Å, 1 Si at 2.40 Å, 2 Ta at 2.56 Å
Volume 154.1 Å³ per formula unit, formation energy −37 kcal/mol

### Ta2Cr3Si
Space group P6_3/mmc (No. 194), 12 atoms in the conventional cell
Cell: a = 4.854 Å, c = 8.086 Å
Ta ×4 at 0.6667 0.3333 0.9359; neighbours 3 Si at 2.85 Å, 9 Cr at 2.85–2.88 Å, 4 Ta at 2.99–3.01 Å
Cr ×6 at 0.1714 0.3428 0.7500; neighbours 4 Cr at 2.36–2.50 Å, 2 Si at 2.48 Å, 6 Ta at 2.85–2.88 Å
Si ×2 at 0.0000 0.0000 0.0000; neighbours 6 Cr at 2.48 Å, 6 Ta at 2.85 Å
Volume 82.5 Å³ per formula unit, formation energy −50 kcal/mol

### TbCr2Si2
Space group I4/mmm (No. 139), 10 atoms in the conventional cell
Cell: a = 3.881 Å, c = 10.692 Å
Tb ×2 at 0.5000 0.5000 0.5000; neighbours 8 Si at 3.00 Å, 8 Cr at 3.30 Å, 4 Tb at 3.88 Å
Cr ×4 at 0.0000 0.5000 0.2500; neighbours 4 Si at 2.43 Å, 4 Cr at 2.74 Å, 4 Tb at 3.30 Å
Si ×4 at 0.5000 0.5000 0.1135; neighbours 1 Si at 2.43 Å, 4 Cr at 2.43 Å, 4 Tb at 3.00 Å
Volume 80.5 Å³ per formula unit, formation energy −55 kcal/mol

### CrTcSi2
Space group Imm2 (No. 44), 8 atoms in the conventional cell
Cell: a = 3.015 Å, b = 6.708 Å, c = 5.233 Å
Cr ×2 at 0.0000 0.0000 0.6646; neighbours 6 Si at 2.41 Å, 6 Tc at 3.00–3.35 Å, 2 Cr at 3.02 Å
Si ×4 at 0.0000 0.2519 0.3334; neighbours 3 Cr at 2.41 Å, 3 Tc at 2.42 Å
Tc ×2 at 0.5000 0.0000 0.1686; neighbours 6 Si at 2.42 Å, 6 Cr at 3.00–3.35 Å, 2 Tc at 3.02 Å
Volume 52.9 Å³ per formula unit, formation energy −24 kcal/mol